Crystal structures (calculated, from a machine-learned potential, ±5 kJ/mol per atom)

LaWH3P3O9
Space group P-1 (No. 2), 34 atoms in the conventional cell
Cell: a = 7.334 Å, b = 7.739 Å, c = 9.787 Å, α = 99.92 °, β = 109.27 °, γ = 103.26 °
La ×2 at 0.3105 0.6490 0.5460; neighbours 7 O at 2.34–2.70 Å
P ×2 at 0.1456 0.2007 0.4279; neighbours 1 H at 1.39 Å, 3 O at 1.52 Å
P ×2 at 0.6099 0.1562 0.7541; neighbours 1 H at 1.39 Å, 3 O at 1.51–1.55 Å
P ×2 at 0.3384 0.3273 0.0769; neighbours 1 H at 1.39 Å, 3 O at 1.50–1.55 Å
H ×2 at 0.3268 0.4476 0.9861; neighbours 1 P at 1.39 Å
H ×2 at 0.4892 0.2626 0.7797; neighbours 1 P at 1.39 Å
H ×2 at 0.1614 0.0964 0.5310; neighbours 1 P at 1.39 Å
W ×2 at 0.0711 0.9175 0.9369; neighbours 4 O at 1.93–2.02 Å, 1 W at 2.27 Å
O ×2 at 0.5398 0.3971 0.2064; neighbours 1 P at 1.50 Å, 1 La at 2.43 Å
O ×2 at 0.1567 0.3165 0.1266; neighbours 1 P at 1.55 Å, 1 W at 2.00 Å
O ×2 at 0.3035 0.1367 0.9732; neighbours 1 P at 1.55 Å, 1 W at 1.99 Å
O ×2 at 0.7575 0.1748 0.9156; neighbours 1 P at 1.55 Å, 1 W at 1.93 Å
O ×2 at 0.7239 0.2424 0.6674; neighbours 1 P at 1.51 Å, 1 La at 2.34 Å
O ×2 at 0.6448 0.6684 0.5353; neighbours 1 P at 1.52 Å, 2 La at 2.46–2.58 Å
O ×2 at 0.0556 0.0607 0.2745; neighbours 1 P at 1.52 Å, 1 W at 2.02 Å
O ×2 at 0.9861 0.6773 0.5520; neighbours 1 P at 1.53 Å, 2 La at 2.46–2.70 Å
O ×2 at 0.4736 0.9604 0.6789; neighbours 1 P at 1.51 Å, 1 La at 2.35 Å
Volume 245.7 Å³ per formula unit, formation energy -3462 kJ/mol

Zn2H19C4P3N2O12
Space group P-1 (No. 2), 168 atoms in the conventional cell
Cell: a = 9.686 Å, b = 9.750 Å, c = 16.434 Å, α = 87.32 °, β = 84.48 °, γ = 80.67 °
Zn: neighbours 4 O at 1.91–1.96 Å
P: neighbours 4 O at 1.50–1.60 Å
H: neighbours 0 to 1 O at 0.98–1.00 Å, 0 to 1 N at 1.03 Å, 0 to 1 C at 1.09 Å
C: neighbours 2 to 3 H at 1.09 Å, 0 to 1 N at 1.49 Å, 1 C at 1.51 Å
N: neighbours 3 H at 1.03 Å, 1 C at 1.49 Å
O: neighbours 0 to 1 H at 0.98–1.00 Å, 1 P at 1.50–1.60 Å, 0 to 1 Zn at 1.91–1.96 Å
Volume 380.9 Å³ per formula unit, formation energy -4705 kJ/mol

Rb3InI6O18
Space group P-1 (No. 2), 28 atoms in the conventional cell
Cell: a = 7.029 Å, b = 7.031 Å, c = 10.645 Å, α = 88.00 °, β = 71.64 °, γ = 72.83 °
Rb ×1 at 0.0000 0.0000 0.0000; neighbours 10 O at 2.76–3.68 Å
Rb ×2 at 0.8352 0.9808 0.3966; neighbours 8 O at 2.80–3.07 Å
In ×1 at 0.5000 0.5000 0.0000; neighbours 6 O at 2.12–2.19 Å
I ×2 at 0.0331 0.5240 0.8112; neighbours 3 O at 1.79–1.85 Å
I ×2 at 0.5587 0.0367 0.8103; neighbours 3 O at 1.80–1.85 Å
I ×2 at 0.4089 0.4492 0.3649; neighbours 3 O at 1.79–1.83 Å
O ×2 at 0.8323 0.4587 0.9515; neighbours 1 I at 1.85 Å, 1 In at 2.16 Å, 1 Rb at 3.18 Å
O ×2 at 0.9615 0.4461 0.6784; neighbours 1 I at 1.79 Å, 1 Rb at 2.93 Å
O ×2 at 0.9251 0.7909 0.8153; neighbours 1 I at 1.80 Å, 2 Rb at 2.76–3.07 Å
O ×2 at 0.5708 0.1822 0.9472; neighbours 1 I at 1.85 Å, 1 In at 2.19 Å, 1 Rb at 3.13 Å
O ×2 at 0.2918 0.1498 0.8134; neighbours 1 I at 1.80 Å, 2 Rb at 2.80–2.92 Å
O ×2 at 0.6975 0.1529 0.6736; neighbours 1 I at 1.80 Å, 2 Rb at 2.98 Å
O ×2 at 0.5248 0.3966 0.1849; neighbours 1 I at 1.83 Å, 1 In at 2.12 Å, 1 Rb at 3.68 Å
O ×2 at 0.6606 0.4338 0.3858; neighbours 1 I at 1.82 Å, 1 Rb at 3.07 Å
O ×2 at 0.4040 0.1992 0.4009; neighbours 1 I at 1.79 Å, 2 Rb at 2.80–2.95 Å
Volume 476.1 Å³ per formula unit, formation energy -2382 kJ/mol

NiMn15O32
Space group R-3m (No. 166), 144 atoms in the conventional cell
Cell: a = 11.333 Å, c = 13.823 Å
Mn ×18 at 0.7500 0.4999 0.4989; neighbours 6 O at 1.90 Å
Mn ×9 at 0.8333 0.6667 0.6667; neighbours 6 O at 1.90 Å
Mn ×18 at 0.0000 0.7501 0.5000; neighbours 6 O at 1.90 Å
Ni ×3 at 0.0000 0.0000 0.0000; neighbours 6 O at 1.88 Å
O ×18 at 0.1479 0.0740 0.0861; neighbours 1 Ni at 1.88 Å, 2 Mn at 1.90 Å
O ×36 at 0.3157 0.4081 0.4215; neighbours 3 Mn at 1.90 Å
O ×18 at 0.8336 0.6672 0.4293; neighbours 3 Mn at 1.90 Å
O ×18 at 0.9079 0.8158 0.5791; neighbours 3 Mn at 1.90 Å
O ×6 at 0.0000 0.0000 0.7639; neighbours 3 Mn at 1.90 Å
Volume 512.5 Å³ per formula unit, formation energy -7842 kJ/mol

Mn12O5F19
Space group P1 (No. 1), 36 atoms in the conventional cell
Cell: a = 4.806 Å, b = 5.760 Å, c = 15.478 Å, α = 93.28 °, β = 90.36 °, γ = 92.65 °
Mn ×1 at 0.9926 0.1154 0.5752; neighbours 1 O at 1.83 Å, 5 F at 1.93–2.06 Å
Mn ×1 at 0.9966 0.8408 0.7569; neighbours 5 F at 2.05–2.22 Å, 1 O at 2.05 Å
Mn ×1 at 0.0184 0.1711 0.9194; neighbours 2 O at 1.80–1.88 Å, 4 F at 2.01–2.18 Å
Mn ×1 at 0.9478 0.2384 0.2450; neighbours 4 F at 1.99–2.19 Å, 1 O at 1.99 Å
Mn ×1 at 0.0001 0.8200 0.4114; neighbours 2 O at 1.86–1.92 Å, 4 F at 1.96–2.16 Å
Mn ×1 at 0.9976 0.8513 0.0888; neighbours 6 F at 2.03–2.28 Å
Mn ×1 at 0.5293 0.3338 0.4149; neighbours 5 F at 2.06–2.17 Å, 1 O at 2.16 Å
Mn ×1 at 0.4837 0.3685 0.0795; neighbours 2 O at 1.85–1.90 Å, 4 F at 1.95–2.24 Å
Mn ×1 at 0.4825 0.3048 0.7520; neighbours 1 O at 2.01 Å, 5 F at 2.12–2.23 Å
Mn ×1 at 0.4722 0.6543 0.9154; neighbours 5 F at 2.05–2.14 Å, 1 O at 2.12 Å
Mn ×1 at 0.5190 0.6630 0.5833; neighbours 5 F at 2.06–2.34 Å, 1 O at 2.10 Å
Mn ×1 at 0.5292 0.6544 0.2539; neighbours 2 O at 1.85–1.91 Å, 4 F at 1.95–2.16 Å
O ×1 at 0.7979 0.8759 0.5162; neighbours 3 Mn at 1.83–2.10 Å
O ×1 at 0.7609 0.6049 0.3513; neighbours 3 Mn at 1.86–2.16 Å
O ×1 at 0.7008 0.4395 0.1814; neighbours 3 Mn at 1.85–1.99 Å
O ×1 at 0.2678 0.3827 0.9808; neighbours 3 Mn at 1.85–2.12 Å
O ×1 at 0.2071 0.1190 0.8206; neighbours 3 Mn at 1.80–2.05 Å
F ×1 at 0.7564 0.0834 0.6830; neighbours 3 Mn at 2.04–2.22 Å
F ×1 at 0.8031 0.1065 0.3588; neighbours 3 Mn at 2.06–2.14 Å
F ×1 at 0.7805 0.1425 0.0252; neighbours 3 Mn at 2.01–2.28 Å
F ×1 at 0.7567 0.9089 0.8709; neighbours 3 Mn at 2.03–2.14 Å
F ×1 at 0.7567 0.9263 0.1957; neighbours 3 Mn at 2.06–2.12 Å
F ×1 at 0.7410 0.3996 0.8614; neighbours 3 Mn at 2.12–2.14 Å
F ×1 at 0.7181 0.5935 0.6963; neighbours 3 Mn at 2.06–2.19 Å
F ×1 at 0.7468 0.3603 0.5323; neighbours 3 Mn at 2.02–2.21 Å
F ×1 at 0.7041 0.6275 0.0305; neighbours 3 Mn at 1.98–2.11 Å
F ×1 at 0.2703 0.6073 0.7979; neighbours 3 Mn at 2.05–2.15 Å
F ×1 at 0.2459 0.3489 0.6300; neighbours 3 Mn at 1.93–2.34 Å
F ×1 at 0.2773 0.5925 0.4720; neighbours 3 Mn at 2.08–2.16 Å
F ×1 at 0.2664 0.6486 0.1551; neighbours 3 Mn at 1.98–2.24 Å
F ×1 at 0.2939 0.3659 0.3052; neighbours 3 Mn at 1.99–2.16 Å
F ×1 at 0.2418 0.0812 0.4689; neighbours 3 Mn at 2.02–2.17 Å
F ×1 at 0.2224 0.8814 0.6375; neighbours 3 Mn at 2.06–2.17 Å
F ×1 at 0.2167 0.8858 0.9784; neighbours 3 Mn at 2.03–2.18 Å
F ×1 at 0.2321 0.1546 0.1385; neighbours 3 Mn at 1.95–2.19 Å
F ×1 at 0.2663 0.8477 0.3163; neighbours 2 Mn at 1.95–1.96 Å
Volume 427.3 Å³ per formula unit, formation energy -9269 kJ/mol

ScH4S2O10
Space group P2_1/c (No. 14), 68 atoms in the conventional cell
Cell: a = 8.731 Å, b = 10.602 Å, c = 8.363 Å, β = 103.22 °
Sc ×4 at 0.9960 0.1268 0.7529; neighbours 6 O at 2.04–2.12 Å
H ×4 at 0.4524 0.1464 0.9641; neighbours 1 O at 0.99 Å
H ×4 at 0.5702 0.2413 0.9037; neighbours 1 O at 0.99 Å
H ×4 at 0.6267 0.0694 0.7169; neighbours 1 O at 0.99 Å
H ×4 at 0.4530 0.0220 0.6902; neighbours 1 O at 0.99 Å
S ×4 at 0.1899 0.1273 0.1491; neighbours 4 O at 1.43–1.50 Å
S ×4 at 0.8074 0.1216 0.3462; neighbours 4 O at 1.46–1.47 Å
O ×4 at 0.0577 0.1255 0.0038; neighbours 1 S at 1.47 Å, 1 Sc at 2.04 Å
O ×4 at 0.1828 0.0077 0.2421; neighbours 1 S at 1.50 Å, 1 Sc at 2.12 Å
O ×4 at 0.3407 0.1367 0.1090; neighbours 1 S at 1.43 Å
O ×4 at 0.1636 0.2330 0.2547; neighbours 1 S at 1.48 Å, 1 Sc at 2.08 Å
O ×4 at 0.9278 0.1232 0.5011; neighbours 1 S at 1.47 Å, 1 Sc at 2.05 Å
O ×4 at 0.6493 0.1133 0.3752; neighbours 1 S at 1.46 Å
O ×4 at 0.8218 0.2383 0.2550; neighbours 1 S at 1.47 Å, 1 Sc at 2.09 Å
O ×4 at 0.8360 0.0120 0.2488; neighbours 1 S at 1.47 Å, 1 Sc at 2.08 Å
O ×4 at 0.5552 0.1522 0.9333; neighbours 2 H at 0.99 Å
O ×4 at 0.5170 0.0999 0.6926; neighbours 2 H at 0.99 Å
Volume 188.4 Å³ per formula unit, formation energy -2705 kJ/mol

CdUMo4O16
Space group P2/c (No. 13), 44 atoms in the conventional cell
Cell: a = 8.111 Å, b = 6.604 Å, c = 13.939 Å, β = 125.07 °
U ×2 at 0.5000 0.2931 0.2500; neighbours 7 O at 1.81–2.35 Å
Cd ×2 at 0.0000 0.7043 0.7500; neighbours 7 O at 2.25–2.38 Å
Mo ×4 at 0.7034 0.8286 0.4087; neighbours 6 O at 1.71–2.35 Å
Mo ×4 at 0.1984 0.8279 0.4034; neighbours 6 O at 1.71–2.35 Å
O ×4 at 0.6877 0.8513 0.9336; neighbours 2 Mo at 1.90–2.16 Å, 1 U at 2.30 Å
O ×4 at 0.5907 0.8479 0.0964; neighbours 2 Mo at 1.71–2.35 Å
O ×4 at 0.9085 0.8423 0.4029; neighbours 2 Mo at 1.71–2.35 Å
O ×2 at 0.0000 0.9360 0.2500; neighbours 2 Mo at 1.93 Å, 1 Cd at 2.38 Å
O ×4 at 0.7207 0.2969 0.2475; neighbours 1 U at 1.81 Å, 1 Cd at 2.25 Å
O ×4 at 0.1352 0.4232 0.8732; neighbours 1 Mo at 1.72 Å, 1 Cd at 2.33 Å
O ×4 at 0.8148 0.8498 0.5644; neighbours 2 Mo at 1.81–2.19 Å, 1 Cd at 2.33 Å
O ×4 at 0.6295 0.5744 0.3736; neighbours 1 Mo at 1.75 Å, 1 U at 2.33 Å
O ×2 at 0.5000 0.9374 0.2500; neighbours 2 Mo at 1.98 Å, 1 U at 2.35 Å
Volume 305.6 Å³ per formula unit, formation energy -4655 kJ/mol

NSO4
Space group P1 (No. 1), 24 atoms in the conventional cell
Cell: a = 7.543 Å, b = 7.579 Å, c = 7.783 Å, α = 89.95 °, β = 89.99 °, γ = 61.60 °
S ×1 at 0.5272 0.4772 0.2498; neighbours 3 O at 1.41 Å
S ×1 at 0.9491 0.9539 0.2551; neighbours 3 O at 1.41 Å
S ×1 at 0.5509 0.5459 0.7551; neighbours 3 O at 1.41 Å
S ×1 at 0.9729 0.0229 0.7503; neighbours 3 O at 1.41 Å
N ×1 at 0.1241 0.4947 0.5234; neighbours 1 N at 1.10 Å
N ×1 at 0.4877 0.0357 0.9610; neighbours 1 N at 1.10 Å
N ×1 at 0.0127 0.4624 0.4599; neighbours 1 N at 1.10 Å
N ×1 at 0.3748 0.0061 0.0250; neighbours 1 N at 1.10 Å
O ×1 at 0.0189 0.4590 0.0482; neighbours 1 O at 1.21 Å
O ×1 at 0.3894 0.9962 0.4480; neighbours 1 O at 1.21 Å
O ×1 at 0.1117 0.5019 0.9449; neighbours 1 O at 1.21 Å
O ×1 at 0.4804 0.0443 0.5488; neighbours 1 O at 1.21 Å
O ×1 at 0.5631 0.5390 0.4116; neighbours 1 S at 1.41 Å
O ×1 at 0.8926 0.1614 0.2565; neighbours 1 S at 1.42 Å
O ×1 at 0.6076 0.3384 0.7575; neighbours 1 S at 1.42 Å
O ×1 at 0.9366 0.9594 0.9114; neighbours 1 S at 1.41 Å
O ×1 at 0.5768 0.5500 0.0995; neighbours 1 S at 1.42 Å
O ×1 at 0.8015 0.8901 0.2514; neighbours 1 S at 1.41 Å
O ×1 at 0.6984 0.6099 0.7506; neighbours 1 S at 1.41 Å
O ×1 at 0.9238 0.9514 0.5991; neighbours 1 S at 1.42 Å
O ×1 at 0.4405 0.3488 0.2377; neighbours 1 S at 1.41 Å
O ×1 at 0.1566 0.8128 0.2577; neighbours 1 S at 1.41 Å
O ×1 at 0.3435 0.6869 0.7576; neighbours 1 S at 1.41 Å
O ×1 at 0.0593 0.1517 0.7399; neighbours 1 S at 1.41 Å
Volume 97.9 Å³ per formula unit, formation energy -459 kJ/mol